Lowest-energy products of mixtures of solids, 0 K (computed, machine-learned potential)

Fe2O3 + Rh2O3: no products of lower energy found
2 Ta2O5 + 5 Th → 4 Ta + 5 ThO2   -21.00 ± 0.4 eV
3 Tl2Te3 + Er2Te3 → 4 Te + 4 TlTe + 2 ErTlTe2   -0.44 ± 0.8 eV
Np2Se5 + Mo → MoSe2 + Np2Se3   -1.45 ± 0.3 eV